Crystal structures (calculated, ±0.05 eV per atom)

Nb16Bi47
Space group P1 (No. 1), 63 atoms in the conventional cell
Cell: a = 11.018 Å, b = 11.019 Å, c = 16.968 Å, α = 71.07 °, β = 71.07 °, γ = 90.00 °
Nb: neighbours 2 to 4 Nb at 2.76–3.94 Å, 7 to 9 Bi at 2.84–3.30 Å
Bi: neighbours 0 to 3 Nb at 2.84–3.30 Å, 4 to 8 Bi at 3.03–3.69 Å
Volume 1830.4 Å³ per formula unit, formation energy 8.58 eV per formula unit

K4W11O35
Space group P1 (No. 1), 50 atoms in the conventional cell
Cell: a = 7.170 Å, b = 7.279 Å, c = 16.344 Å, α = 84.48 °, β = 88.05 °, γ = 60.69 °
K ×1; neighbours 12 O at 2.69–3.49 Å
K ×1; neighbours 8 O at 2.76–3.40 Å
K ×1; neighbours 11 O at 2.57–3.42 Å
K ×1; neighbours 11 O at 2.79–3.45 Å
W ×1; neighbours 5 O at 1.71–2.22 Å
W ×1; neighbours 4 O at 1.86–1.91 Å
W ×1; neighbours 7 O at 1.70–2.21 Å
W ×1; neighbours 5 O at 1.72–2.11 Å
W ×1; neighbours 5 O at 1.72–2.30 Å
W ×1; neighbours 6 O at 1.78–2.06 Å
W ×1; neighbours 5 O at 1.76–1.90 Å
W ×1; neighbours 7 O at 1.79–2.10 Å
W ×1; neighbours 6 O at 1.79–2.81 Å, 1 W at 2.62 Å
W ×1; neighbours 6 O at 1.74–2.19 Å
W ×1; neighbours 5 O at 1.82–2.07 Å, 1 W at 2.62 Å
O ×1; neighbours 2 W at 1.76–2.21 Å, 1 K at 2.84 Å
O ×1; neighbours 1 W at 1.74 Å, 1 K at 2.83 Å
O ×1; neighbours 2 W at 1.82–2.22 Å, 1 K at 2.91 Å
O ×1; neighbours 2 W at 1.87–1.98 Å, 2 K at 3.01–3.25 Å
O ×1; neighbours 1 W at 1.70 Å, 1 K at 3.04 Å
O ×1; neighbours 2 W at 1.89–1.91 Å, 1 K at 3.37 Å
O ×1; neighbours 2 W at 1.88–1.99 Å, 2 K at 2.72–2.99 Å
O ×1; neighbours 1 W at 1.72 Å, 2 K at 2.76–2.83 Å
O ×1; neighbours 1 W at 1.71 Å, 2 K at 2.69–3.20 Å
O ×1; neighbours 2 W at 1.87–1.98 Å, 1 K at 3.27 Å
O ×1; neighbours 2 W at 1.82–2.07 Å, 1 K at 2.85 Å
O ×1; neighbours 2 W at 1.79–2.06 Å, 2 K at 2.99–3.41 Å
O ×1; neighbours 2 W at 1.90–1.92 Å, 1 K at 3.02 Å
O ×1; neighbours 2 W at 1.76–2.11 Å, 1 K at 3.45 Å
O ×1; neighbours 2 W at 1.82–2.03 Å, 1 K at 3.10 Å
O ×1; neighbours 2 W at 1.81–2.05 Å
O ×1; neighbours 1 W at 1.72 Å, 2 K at 2.80–2.84 Å
O ×1; neighbours 2 W at 1.78–2.10 Å, 1 K at 2.95 Å
O ×1; neighbours 2 W at 1.84–2.05 Å, 2 K at 2.95–3.26 Å
O ×1; neighbours 1 O at 1.49 Å, 1 W at 1.99 Å, 1 K at 2.82 Å
O ×1; neighbours 1 O at 1.49 Å, 2 W at 2.06–2.30 Å, 2 K at 2.77–3.42 Å
O ×1; neighbours 1 O at 1.49 Å, 2 W at 2.05–2.19 Å
O ×1; neighbours 1 O at 1.49 Å, 1 W at 1.99 Å, 1 K at 2.57 Å
O ×1; neighbours 2 W at 1.86–1.96 Å, 2 K at 2.87–3.29 Å
O ×1; neighbours 2 W at 1.86–1.99 Å, 1 K at 3.00 Å
O ×1; neighbours 2 W at 1.83–1.94 Å, 1 K at 3.40 Å
O ×1; neighbours 2 W at 1.84–1.94 Å
O ×1; neighbours 1 O at 1.47 Å, 1 W at 1.92 Å, 1 K at 3.15 Å
O ×1; neighbours 1 O at 1.47 Å, 1 W at 1.91 Å, 1 K at 3.20 Å
O ×1; neighbours 1 O at 1.50 Å, 2 W at 2.08–2.16 Å, 1 K at 2.88 Å
O ×1; neighbours 1 O at 1.50 Å, 2 W at 2.06–2.20 Å, 2 K at 3.31–3.37 Å
O ×1; neighbours 2 W at 1.74–2.81 Å, 1 K at 2.79 Å
O ×1; neighbours 2 W at 1.86–2.01 Å, 1 K at 3.25 Å
O ×1; neighbours 2 W at 1.86–1.92 Å, 1 K at 3.49 Å
O ×1; neighbours 2 W at 1.79–2.00 Å, 1 K at 3.00 Å
Volume 740.2 Å³ per formula unit, formation energy -90.25 eV per formula unit